# Relaxed crystal structures (computed, machine-learned potential, ±0.03 eV/atom)

### RbEr3F10
Space group P6_3mc (No. 186), 56 atoms in the conventional cell
Cell: a = 8.140 Å, c = 13.302 Å
Rb ×2 at 0.3333 0.6667 0.7591; neighbours 16 F at 2.79–3.19 Å
Rb ×2 at 0.0000 0.0000 1.0000; neighbours 15 F at 2.79–3.32 Å
Er ×6 at 0.0118 0.5059 0.0131; neighbours 8 F at 2.19–2.35 Å
Er ×6 at 0.8260 0.6519 0.7525; neighbours 8 F at 2.19–2.34 Å
F ×6 at 0.2223 0.4447 0.5500; neighbours 2 Er at 2.19 Å, 2 Rb at 3.19 Å
F ×6 at 0.2207 0.1103 0.2208; neighbours 2 Er at 2.19 Å, 2 Rb at 3.19–3.32 Å
F ×12 at 0.3349 0.9957 0.3826; neighbours 2 Er at 2.19 Å, 2 Rb at 3.16–3.18 Å
F ×6 at 0.4800 0.5200 0.1874; neighbours 3 Er at 2.33 Å, 1 Rb at 2.80 Å
F ×2 at 0.6667 0.3333 0.7999; neighbours 3 Er at 2.33 Å
F ×2 at 0.6667 0.3333 0.4690; neighbours 3 Er at 2.34 Å, 1 Rb at 2.79 Å
F ×6 at 0.1841 0.3683 0.0770; neighbours 3 Er at 2.34 Å, 1 Rb at 2.79 Å
Volume 190.8 Å³ per formula unit, formation energy -4.257 eV/atom
Same arrangement of atoms: RbU3F10, KLu3F10

---

### MnGeO3
Space group C2/c (No. 15), 40 atoms in the conventional cell
Cell: a = 9.862 Å, b = 9.231 Å, c = 5.253 Å, β = 101.45 °
Mn ×4 at 0.0000 0.9052 0.7500; neighbours 6 O at 2.12–2.22 Å
Mn ×4 at 0.0000 0.2767 0.7500; neighbours 6 O at 2.09–2.34 Å
Ge ×8 at 0.7983 0.4080 0.2168; neighbours 4 O at 1.71–1.80 Å
O ×8 at 0.6190 0.4079 0.1414; neighbours 1 Ge at 1.73 Å, 3 Mn at 2.16–2.22 Å
O ×8 at 0.8796 0.2610 0.3759; neighbours 1 Ge at 1.71 Å, 2 Mn at 2.09–2.12 Å
O ×8 at 0.8569 0.4381 0.9186; neighbours 2 Ge at 1.80 Å, 1 Mn at 2.34 Å
Volume 58.6 Å³ per formula unit, formation energy -2.088 eV/atom

---

### CaCuBiO5
Space group P2_1/c (No. 14), 64 atoms in the conventional cell
Cell: a = 5.326 Å, b = 15.347 Å, c = 9.962 Å, β = 91.29 °
Ca ×4 at 0.1318 0.4195 0.8725; neighbours 8 O at 2.25–3.00 Å
Ca ×4 at 0.6183 0.4303 0.6422; neighbours 8 O at 2.25–2.90 Å
Cu ×4 at 0.4786 0.5921 0.8667; neighbours 5 O at 1.93–2.13 Å
Cu ×4 at 0.0054 0.4037 0.3756; neighbours 5 O at 1.96–2.08 Å
Bi ×4 at 0.5709 0.2596 0.3545; neighbours 6 O at 2.04–2.22 Å
Bi ×4 at 0.9358 0.7446 0.8669; neighbours 6 O at 2.17–2.46 Å
O ×4 at 0.2091 0.6479 0.7675; neighbours 2 Cu at 1.93–1.97 Å, 2 Bi at 2.22–2.32 Å
O ×4 at 0.7713 0.0482 0.5074; neighbours 1 O at 1.49 Å, 1 Cu at 1.97 Å, 2 Ca at 2.36–2.42 Å
O ×4 at 0.7533 0.9468 0.9890; neighbours 1 O at 1.50 Å, 1 Cu at 1.96 Å, 2 Ca at 2.36–2.54 Å
O ×4 at 0.8645 0.1822 0.2926; neighbours 2 Bi at 2.07–2.23 Å, 2 Ca at 2.25–2.62 Å
O ×4 at 0.6337 0.8215 0.7782; neighbours 2 Bi at 2.10–2.17 Å, 2 Ca at 2.29–2.48 Å
O ×4 at 0.3015 0.3518 0.2773; neighbours 2 Cu at 2.04–2.06 Å, 2 Bi at 2.15–2.40 Å
O ×4 at 0.1468 0.4768 0.6426; neighbours 1 O at 1.50 Å, 1 Cu at 2.01 Å, 3 Ca at 2.46–2.90 Å
O ×4 at 0.6141 0.8142 0.5088; neighbours 2 Bi at 2.04–2.42 Å, 1 Cu at 2.13 Å, 1 Ca at 2.40 Å
O ×4 at 0.6968 0.0097 0.3747; neighbours 1 O at 1.49 Å, 1 Cu at 1.95 Å, 3 Ca at 2.52–3.00 Å
O ×4 at 0.2329 0.6682 0.5037; neighbours 2 Bi at 2.06–2.46 Å, 1 Cu at 2.08 Å, 1 Ca at 2.25 Å
Volume 101.8 Å³ per formula unit, formation energy -1.341 eV/atom